Crystal structures (calculated, from a machine-learned potential, ±0.03 eV/atom)

Cu10Hg2Sb4S13
Space group I-42m (No. 121), 58 atoms in the conventional cell
Cell: a = 10.398 Å, c = 10.650 Å
Cu ×8; neighbours 4 S at 2.31–2.34 Å
Cu ×4; neighbours 4 S at 2.32 Å
Cu ×8; neighbours 3 S at 2.25–2.27 Å
Hg ×4; neighbours 3 S at 2.46–2.56 Å
Sb ×8; neighbours 3 S at 2.42–2.46 Å
S ×2; neighbours 4 Cu at 2.27 Å, 2 Hg at 2.56 Å
S ×8; neighbours 2 Cu at 2.34 Å, 1 Sb at 2.46 Å, 1 Hg at 2.46 Å
S ×16; neighbours 3 Cu at 2.25–2.32 Å, 1 Sb at 2.42 Å
Volume 575.7 Å³ per formula unit, formation energy -0.318 eV/atom
Same arrangement of atoms: Cd2Cu10Sb4S13

Li3Co4SbO8
Space group C2/m (No. 12), 32 atoms in the conventional cell
Cell: a = 10.149 Å, b = 6.059 Å, c = 6.065 Å, β = 125.46 °
Li ×4; neighbours 6 O at 2.03–2.22 Å
Li ×2; neighbours 6 O at 2.16–2.30 Å
Co ×2; neighbours 6 O at 2.07–2.15 Å
Co ×4; neighbours 6 O at 2.07–2.13 Å
Co ×2; neighbours 6 O at 2.07–2.15 Å
Sb ×2; neighbours 6 O at 1.97–1.99 Å
O ×4; neighbours 1 Sb at 1.97 Å, 2 Co at 2.13 Å, 3 Li at 2.16 Å
O ×8; neighbours 1 Sb at 1.99 Å, 2 Li at 2.03–2.30 Å, 3 Co at 2.11–2.15 Å
O ×4; neighbours 4 Co at 2.07 Å, 2 Li at 2.22 Å
Volume 151.9 Å³ per formula unit, formation energy -1.669 eV/atom

Ba2SrI6
Space group C2/c (No. 15), 36 atoms in the conventional cell
Cell: a = 24.383 Å, b = 8.198 Å, c = 8.206 Å, β = 96.02 °
Ba ×8; neighbours 8 I at 3.48–3.62 Å
Sr ×4; neighbours 6 I at 3.20–3.35 Å
I ×8; neighbours 2 Sr at 3.28–3.35 Å, 2 Ba at 3.61 Å
I ×8; neighbours 1 Sr at 3.20 Å, 2 Ba at 3.48–3.53 Å
I ×8; neighbours 4 Ba at 3.50–3.60 Å
Volume 407.8 Å³ per formula unit, formation energy -2.027 eV/atom

Rb2MoS2O2
Space group P2_1/c (No. 14), 28 atoms in the conventional cell
Cell: a = 6.700 Å, b = 8.471 Å, c = 13.637 Å, β = 114.78 °
Rb ×4; neighbours 2 O at 2.86–2.95 Å, 6 S at 3.33–3.72 Å
Rb ×4; neighbours 4 O at 2.86–3.20 Å, 5 S at 3.28–3.83 Å
Mo ×4; neighbours 2 O at 1.74 Å, 2 S at 2.22 Å
S ×4; neighbours 1 Mo at 2.22 Å, 5 Rb at 3.28–3.41 Å
S ×4; neighbours 1 Mo at 2.22 Å, 6 Rb at 3.45–3.83 Å
O ×4; neighbours 1 Mo at 1.74 Å, 3 Rb at 2.86–3.20 Å
O ×4; neighbours 1 Mo at 1.74 Å, 3 Rb at 2.86–3.12 Å
Volume 175.7 Å³ per formula unit, formation energy -1.635 eV/atom